# Polymorphs of NaNO2 (calculated, from a machine-learned potential, ±3 kJ/mol)

1) P-1, 79.2 Å³ per formula unit, energy above the lowest 130.7 kJ/mol
   Na: 6 O at 2.34–2.40 Å, 1 N at 2.68 Å
   N: 1 N at 1.10 Å, 1 Na at 2.68 Å
   O: 1 O at 1.34 Å, 3 Na at 2.34–2.40 Å
   O: 1 O at 1.34 Å, 3 Na at 2.34–2.40 Å

2) Imm2, 51.5 Å³ per formula unit, energy above the lowest 0.0 kJ/mol
   Na: 6 O at 2.44–2.50 Å
   N: 2 O at 1.26 Å
   O: 1 N at 1.26 Å, 3 Na at 2.44–2.50 Å

3) P2_1/m, 52.7 Å³ per formula unit, energy above the lowest 5.3 kJ/mol
   Na: 6 O at 2.41–2.54 Å
   N: 2 O at 1.25 Å
   O: 1 N at 1.25 Å, 3 Na at 2.41–2.54 Å


# Polymorphs of NaNS2O4F2 (±1.5 kcal/mol)

A) P2_1/c, 139.4 Å³ per formula unit, relative energy 0.0 kcal/mol
   Na: 6 O at 2.28–2.86 Å, 1 N at 2.59 Å
   S: 2 O at 1.42 Å, 1 F at 1.55 Å, 1 N at 1.57 Å
   N: 2 S at 1.57 Å, 1 Na at 2.59 Å
   O: 1 S at 1.42 Å, 1 to 2 Na at 2.28–2.86 Å
   F: 1 S at 1.55 Å

B) P2_1/c, 140.4 Å³ per formula unit, relative energy 0.8 kcal/mol
   Na: 6 O at 2.30–2.92 Å, 0 to 1 N at 2.58 Å
   S: 2 O at 1.41–1.43 Å, 1 F at 1.55 Å, 1 N at 1.55–1.57 Å
   N: 2 S at 1.55–1.57 Å, 0 to 1 Na at 2.58 Å
   O: 1 S at 1.41–1.43 Å, 1 to 2 Na at 2.30–2.92 Å
   F: 1 S at 1.55 Å